# TmPu3 polymorphs (calculated, from a machine-learned potential, ±0.6 kcal/mol)

a) I4/mmm, 108.1 Å³ per formula unit, energy above the lowest 0.0 kcal/mol
   Tm: 12 Pu at 3.37 Å
   Pu: 8 Pu at 3.37 Å, 4 Tm at 3.37 Å
   Pu: 4 Tm at 3.37 Å, 8 Pu at 3.37 Å

b) P6_3/mmc, 110.1 Å³ per formula unit, energy above the lowest 1.2 kcal/mol
   Tm: 12 Pu at 3.39 Å
   Pu: 8 Pu at 3.36–3.44 Å, 4 Tm at 3.39 Å